## Relaxed crystal structures (calculated, from a machine-learned potential, ±5 kJ/mol per atom)

### K2EuSiSe5
Space group P2_1/c (No. 14), 36 atoms in the conventional cell
Cell: a = 11.649 Å, b = 9.793 Å, c = 8.837 Å, β = 91.74 °
K ×4 at 0.9379 0.8026 0.9545; neighbours 8 Se at 3.20–3.84 Å
K ×4 at 0.8042 0.0589 0.6270; neighbours 7 Se at 3.16–3.44 Å
Eu ×4 at 0.5161 0.7664 0.8979; neighbours 9 Se at 3.09–3.51 Å
Si ×4 at 0.7481 0.5221 0.7114; neighbours 4 Se at 2.25–2.32 Å
Se ×4 at 0.7148 0.7579 0.1519; neighbours 1 Si at 2.25 Å, 2 Eu at 3.18–3.23 Å, 3 K at 3.20–3.72 Å
Se ×4 at 0.7583 0.3781 0.5035; neighbours 1 Si at 2.32 Å, 1 Se at 2.43 Å, 4 K at 3.35–3.79 Å, 1 Eu at 3.51 Å
Se ×4 at 0.6022 0.0408 0.3596; neighbours 1 Si at 2.26 Å, 3 Eu at 3.19–3.40 Å, 1 K at 3.29 Å
Se ×4 at 0.0732 0.5150 0.1946; neighbours 1 Si at 2.25 Å, 6 K at 3.25–3.84 Å
Se ×4 at 0.4072 0.5635 0.6567; neighbours 1 Se at 2.43 Å, 3 Eu at 3.09–3.15 Å, 1 K at 3.16 Å
Volume 251.9 Å³ per formula unit, formation energy −1116 kJ/mol

### La3Eu
Space group P6_3/mmc (No. 194), 8 atoms in the conventional cell
Cell: a = 7.675 Å, c = 6.111 Å
La ×6 at 0.3278 0.1639 0.7500; neighbours 8 La at 3.75–3.90 Å, 4 Eu at 3.80–3.84 Å
Eu ×2 at 0.6667 0.3333 0.2500; neighbours 12 La at 3.80–3.84 Å
Volume 155.9 Å³ per formula unit, formation energy 28 kJ/mol

* * *

## EuA2X4, space group Pnma: lattice parameter a in Å (±0.7%)

| A \ X | O | S | Se |
| --- | --- | --- | --- |
| Dy | 9.98 | 11.78 | 12.36 |
| Ho | 9.98 | 11.80 | 12.36 |
| Er | 9.97 | 11.81 | 12.36 |
| Tm | 9.95 |  | 12.34 |
| Lu | 9.90 |  | 12.33 |

* * *

## Isostructural EuJ5, J = Cu, Ag and Au, P6/mmm (No. 191) (±0.05 eV/atom)

compound: EuCu5, EuAg5, EuAu5
a (Å): 5.174, 5.616, 5.574
c (Å): 4.045, 4.597, 4.552
volume per formula unit (Å³): 93.8, 125.6, 122.5
shortest distance from J (Å): 2.51, 2.81, 2.79
formation energy (eV/atom): −0.086, −0.149, −0.394